Relaxed crystal structures (computed, machine-learned potential, ±0.05 eV per atom)

NaH6PNO4F
Space group Pc (No. 7), 28 atoms in the conventional cell
Cell: a = 4.866 Å, b = 8.929 Å, c = 7.683 Å, β = 128.26 °
Na ×2; neighbours 5 O at 2.30–2.71 Å, 1 F at 2.39 Å
P ×2; neighbours 3 O at 1.50 Å, 1 F at 1.60 Å
H ×2; neighbours 1 N at 1.03 Å
H ×2; neighbours 1 N at 1.03 Å
H ×2; neighbours 1 N at 1.03 Å
H ×2; neighbours 1 N at 1.03 Å
H ×2; neighbours 1 O at 0.97 Å
H ×2; neighbours 1 O at 0.97 Å
N ×2; neighbours 4 H at 1.03 Å
O ×2; neighbours 1 P at 1.50 Å, 2 Na at 2.30–2.34 Å
O ×2; neighbours 1 P at 1.51 Å, 2 Na at 2.34–2.71 Å
O ×2; neighbours 1 P at 1.51 Å
O ×2; neighbours 2 H at 0.97 Å, 1 Na at 2.35 Å
F ×2; neighbours 1 P at 1.60 Å, 1 Na at 2.39 Å
Volume 131.0 Å³ per formula unit, formation energy -21.63 eV per formula unit

Nd2SiSeO4
Space group Pbcm (No. 57), 32 atoms in the conventional cell
Cell: a = 6.144 Å, b = 7.127 Å, c = 10.944 Å
Nd ×4; neighbours 6 O at 2.45–2.47 Å, 4 Se at 3.13–3.75 Å
Nd ×4; neighbours 6 O at 2.45–2.54 Å, 3 Se at 2.96–3.52 Å
Si ×4; neighbours 4 O at 1.63 Å
Se ×4; neighbours 7 Nd at 2.96–3.75 Å
O ×8; neighbours 1 Si at 1.63 Å, 3 Nd at 2.45–2.54 Å
O ×8; neighbours 1 Si at 1.63 Å, 3 Nd at 2.45–2.47 Å
Volume 119.8 Å³ per formula unit, formation energy -26.95 eV per formula unit

Bi14WO24
Space group I-4 (No. 82), 78 atoms in the conventional cell
Cell: a = 8.682 Å, c = 17.535 Å
Bi ×4; neighbours 8 O at 2.30–2.79 Å
Bi ×8; neighbours 5 O at 2.19–2.91 Å
Bi ×8; neighbours 6 O at 2.10–2.81 Å
Bi ×8; neighbours 5 O at 2.06–2.78 Å
W ×2; neighbours 4 O at 1.78 Å
O ×4; neighbours 2 Bi at 2.12 Å
O ×4; neighbours 4 Bi at 2.13–2.91 Å
O ×8; neighbours 4 Bi at 2.10–2.79 Å
O ×8; neighbours 4 Bi at 2.06–2.81 Å
O ×8; neighbours 4 Bi at 2.21–2.63 Å
O ×8; neighbours 4 Bi at 2.19–2.59 Å
O ×8; neighbours 1 W at 1.78 Å, 1 Bi at 2.77 Å
Volume 660.8 Å³ per formula unit, formation energy -50.50 eV per formula unit

Rb2TeI6
Space group P4/mnc (No. 128), 18 atoms in the conventional cell
Cell: a = 7.881 Å, c = 12.027 Å
Rb ×4; neighbours 12 I at 3.73–4.51 Å
Te ×2; neighbours 6 I at 2.92 Å
I ×4; neighbours 1 Te at 2.93 Å, 4 Rb at 3.94 Å
I ×8; neighbours 1 Te at 2.92 Å, 4 Rb at 3.73–4.51 Å
Volume 373.5 Å³ per formula unit, formation energy -7.67 eV per formula unit
Same arrangement of atoms: K2SnBr6, K2TeBr6, K2SnCl6, K2PtI6

ZnCu7C4O20
Space group P1 (No. 1), 32 atoms in the conventional cell
Cell: a = 3.019 Å, b = 8.701 Å, c = 12.303 Å, α = 90.21 °, β = 90.14 °, γ = 95.42 °
Zn ×1; neighbours 5 O at 1.96–2.03 Å
Cu ×1; neighbours 6 O at 1.84–2.40 Å
Cu ×1; neighbours 6 O at 1.85–2.34 Å
Cu ×1; neighbours 6 O at 1.85–2.40 Å
Cu ×1; neighbours 6 O at 1.81–2.40 Å
Cu ×1; neighbours 6 O at 1.86–2.25 Å
Cu ×1; neighbours 6 O at 1.86–2.27 Å
Cu ×1; neighbours 6 O at 1.86–2.24 Å
C ×1; neighbours 3 O at 1.23–1.31 Å
C ×1; neighbours 3 O at 1.24–1.31 Å
C ×1; neighbours 3 O at 1.22–1.32 Å
C ×1; neighbours 3 O at 1.23–1.32 Å
O ×1; neighbours 1 C at 1.31 Å, 2 Cu at 1.88–2.40 Å
O ×1; neighbours 1 C at 1.30 Å, 2 Cu at 1.89–2.40 Å
O ×1; neighbours 1 C at 1.31 Å, 2 Cu at 1.88–2.34 Å
O ×1; neighbours 1 C at 1.31 Å, 2 Cu at 1.90–2.40 Å
O ×1; neighbours 1 Cu at 1.84 Å, 2 Zn at 1.96–2.02 Å
O ×1; neighbours 3 Cu at 1.89–1.97 Å
O ×1; neighbours 3 Cu at 1.89–1.97 Å
O ×1; neighbours 3 Cu at 1.89–1.96 Å
O ×1; neighbours 1 C at 1.23 Å, 1 Cu at 2.18 Å
O ×1; neighbours 1 C at 1.24 Å, 1 Zn at 1.97 Å
O ×1; neighbours 1 C at 1.22 Å, 1 Cu at 2.19 Å
O ×1; neighbours 1 C at 1.23 Å, 1 Cu at 2.22 Å
O ×1; neighbours 1 Cu at 1.81 Å, 2 Zn at 1.96–2.03 Å
O ×1; neighbours 3 Cu at 1.85–1.95 Å
O ×1; neighbours 3 Cu at 1.85–1.95 Å
O ×1; neighbours 3 Cu at 1.84–1.94 Å
O ×1; neighbours 1 C at 1.31 Å, 2 Cu at 1.89–2.33 Å
O ×1; neighbours 1 C at 1.31 Å, 3 Cu at 1.90–2.31 Å
O ×1; neighbours 1 C at 1.32 Å, 3 Cu at 1.88–2.28 Å
O ×1; neighbours 1 C at 1.32 Å, 3 Cu at 1.90–2.31 Å
Volume 321.7 Å³ per formula unit, formation energy -24.66 eV per formula unit

Rb2PrBr5
Space group Pnma (No. 62), 32 atoms in the conventional cell
Cell: a = 13.475 Å, b = 9.297 Å, c = 8.477 Å
Rb ×8; neighbours 9 Br at 3.37–3.98 Å
Pr ×4; neighbours 7 Br at 2.90–3.01 Å
Br ×4; neighbours 1 Pr at 2.90 Å, 4 Rb at 3.46–3.51 Å
Br ×8; neighbours 2 Pr at 3.00–3.01 Å, 3 Rb at 3.60–3.98 Å
Br ×4; neighbours 1 Pr at 2.94 Å, 4 Rb at 3.37–3.40 Å
Br ×4; neighbours 1 Pr at 2.91 Å, 4 Rb at 3.37–3.40 Å
Volume 265.5 Å³ per formula unit, formation energy -17.25 eV per formula unit

K2Li2CoO4
Space group P2_1/c (No. 14), 36 atoms in the conventional cell
Cell: a = 5.417 Å, b = 9.011 Å, c = 10.972 Å, β = 112.17 °
K ×4; neighbours 8 O at 2.66–3.51 Å
K ×4; neighbours 8 O at 2.74–3.51 Å
Li ×4; neighbours 4 O at 1.92–2.00 Å
Li ×4; neighbours 4 O at 1.91–2.08 Å
Co ×4; neighbours 4 O at 1.78–1.81 Å
O ×4; neighbours 1 Co at 1.80 Å, 2 Li at 1.91 Å, 4 K at 2.70–3.51 Å
O ×4; neighbours 1 Co at 1.81 Å, 2 Li at 1.95–2.05 Å, 4 K at 2.74–3.10 Å
O ×4; neighbours 1 Co at 1.81 Å, 3 Li at 1.94–2.08 Å, 3 K at 2.78–3.30 Å
O ×4; neighbours 1 Co at 1.78 Å, 1 Li at 2.00 Å, 5 K at 2.66–3.51 Å
Volume 124.0 Å³ per formula unit, formation energy -14.45 eV per formula unit

DyB2C2
Space group P4/mbm (No. 127), 10 atoms in the conventional cell
Cell: a = 5.329 Å, c = 3.527 Å
Dy ×2; neighbours 8 C at 2.66 Å, 8 B at 2.72 Å, 6 Dy at 3.53–3.77 Å
B ×4; neighbours 3 C at 1.52–1.60 Å, 4 Dy at 2.72 Å
C ×4; neighbours 3 B at 1.52–1.60 Å, 4 Dy at 2.66 Å
Volume 50.1 Å³ per formula unit, formation energy -2.72 eV per formula unit
Same arrangement of atoms: HoB2C2, SmB2C2, TbB2C2, PrB2C2